# Relaxed crystal structures (calculated, from a machine-learned potential, ±1.5 kcal/mol per atom)

### U2CuSi3
Space group Imm2 (No. 44), 12 atoms in the conventional cell
Cell: a = 3.942 Å, b = 4.039 Å, c = 13.767 Å
U ×2 at 0.0000 0.0000 0.8698; neighbours 10 Si at 3.01–3.10 Å, 2 Cu at 3.04 Å, 8 U at 3.82–4.13 Å
U ×2 at 0.5000 0.0000 0.6318; neighbours 8 Si at 2.99–3.05 Å, 4 Cu at 3.10 Å, 8 U at 3.82–4.13 Å
Cu ×2 at 0.0000 0.5000 0.5382; neighbours 3 Si at 2.27 Å, 6 U at 3.04–3.10 Å
Si ×2 at 0.5000 0.5000 0.7943; neighbours 3 Si at 2.32–2.34 Å, 6 U at 3.01 Å
Si ×2 at 0.5000 0.5000 0.9629; neighbours 2 Cu at 2.27 Å, 1 Si at 2.32 Å, 6 U at 3.05–3.10 Å
Si ×2 at 0.0000 0.5000 0.7029; neighbours 1 Cu at 2.27 Å, 2 Si at 2.34 Å, 6 U at 2.99–3.06 Å
Volume 109.6 Å³ per formula unit, formation energy -65 kcal/mol

---

### CeMnPdSi2
Space group I-4m2 (No. 119), 10 atoms in the conventional cell
Cell: a = 4.118 Å, c = 10.352 Å
Ce ×2 at 0.0000 0.0000 0.5000; neighbours 8 Si at 3.15 Å, 4 Mn at 3.31 Å, 4 Pd at 3.31 Å, 4 Ce at 4.12 Å
Mn ×2 at 0.5000 0.0000 0.2500; neighbours 4 Si at 2.49 Å, 4 Pd at 2.91 Å, 4 Ce at 3.31 Å
Si ×4 at 0.0000 0.0000 0.1151; neighbours 1 Si at 2.38 Å, 2 Mn at 2.49 Å, 2 Pd at 2.49 Å, 4 Ce at 3.15 Å
Pd ×2 at 0.0000 0.5000 0.2500; neighbours 4 Si at 2.49 Å, 4 Mn at 2.91 Å, 4 Ce at 3.31 Å
Volume 87.8 Å³ per formula unit, formation energy -94 kcal/mol

---

### In2Si2O7
Space group Fd-3m (No. 227), 88 atoms in the conventional cell, origin choice 2
Cell: a = 9.372 Å
In ×16 at 0.5000 0.0000 0.5000; neighbours 8 O at 2.03–2.35 Å
Si ×16 at 0.5000 0.5000 0.5000; neighbours 6 O at 1.79 Å
O ×48 at 0.3750 0.3750 0.5717; neighbours 2 Si at 1.79 Å, 2 In at 2.35 Å
O ×8 at 0.3750 0.8750 0.3750; neighbours 4 In at 2.03 Å
Volume 102.9 Å³ per formula unit, formation energy -642 kcal/mol
Same arrangement of atoms: Er2Zr2O7, Cd2Os2O7, Lu2Ge2O7, Eu2Ru2O7

---

### AgClO3
Space group P2_1/c (No. 14), 20 atoms in the conventional cell
Cell: a = 6.734 Å, b = 5.254 Å, c = 8.575 Å, β = 111.13 °
Ag ×4 at 0.3006 0.2493 0.3252; neighbours 6 O at 2.43–2.65 Å
Cl ×4 at 0.8275 0.2338 0.4723; neighbours 3 O at 1.49 Å
O ×4 at 0.1012 0.8295 0.3470; neighbours 1 Cl at 1.49 Å, 2 Ag at 2.61–2.62 Å
O ×4 at 0.7335 0.4940 0.4503; neighbours 1 Cl at 1.49 Å, 2 Ag at 2.43–2.65 Å
O ×4 at 0.6485 0.0555 0.3858; neighbours 1 Cl at 1.50 Å, 2 Ag at 2.43–2.53 Å
Volume 70.8 Å³ per formula unit, formation energy -8 kcal/mol